## Crystal structures (computed, ±5 kJ/mol per atom)

TiFe2Sn
Space group Fm-3m (No. 225), 16 atoms in the conventional cell
Cell: a = 6.026 Å
Ti ×4 at 0.5000 0.0000 0.5000
Fe ×8 at 0.7500 0.2500 0.7500
Sn ×4 at 0.5000 0.5000 0.5000
Volume 54.7 Å³ per formula unit, formation energy −116 kJ/mol
Same arrangement of atoms: Ta2NbOs, MnNi2Ga, Lu2TcAu, LiPd2Si

TiFeSn
Space group F-43m (No. 216), 12 atoms in the conventional cell
Cell: a = 6.196 Å
Ti ×4 at 0.7500 0.7500 0.2500
Fe ×4 at 0.0000 0.0000 0.5000
Sn ×4 at 0.0000 0.5000 0.5000
Volume 59.5 Å³ per formula unit, formation energy 112 kJ/mol
Same arrangement of atoms: NbNiIn, NaMgP, MnNiSb, CaBeHf

V2FeSn
Space group Amm2 (No. 38), 16 atoms in the conventional cell
Cell: a = 4.381 Å, b = 5.853 Å, c = 9.209 Å
V ×2 at 0.5000 0.0000 0.8708
V ×4 at 0.0000 0.7364 0.4071
V ×2 at 0.0000 0.0000 0.1320
Fe ×4 at 0.5000 0.2612 0.5936
Sn ×2 at 0.5000 0.0000 0.3420
Sn ×2 at 0.0000 0.0000 0.6539
Volume 59.0 Å³ per formula unit, formation energy −22 kJ/mol